## Crystal structures (computed, ±1.2 kcal/mol per atom)

### Mo3H12C4NO10
Space group P-1 (No. 2), 60 atoms in the conventional cell
Cell: a = 9.096 Å, b = 9.107 Å, c = 10.120 Å, α = 63.48 °, β = 63.44 °, γ = 89.97 °
Mo ×2 at 0.1383 0.1432 0.7068; neighbours 6 O at 1.69–2.30 Å
Mo ×2 at 0.7818 0.1353 0.0072; neighbours 6 O at 1.68–2.33 Å
Mo ×2 at 0.1423 0.2169 0.9942; neighbours 6 O at 1.68–2.33 Å
H ×2 at 0.5469 0.1847 0.4729; neighbours 1 C at 1.09 Å
H ×2 at 0.7044 0.3188 0.6861; neighbours 1 C at 1.09 Å
H ×2 at 0.0007 0.2982 0.3120; neighbours 1 C at 1.09 Å
H ×2 at 0.5185 0.2466 0.6912; neighbours 1 C at 1.09 Å
H ×2 at 0.7538 0.2140 0.3074; neighbours 1 C at 1.09 Å
H ×2 at 0.9773 0.3481 0.4712; neighbours 1 C at 1.09 Å
H ×2 at 0.6536 0.4534 0.5278; neighbours 1 C at 1.09 Å
H ×2 at 0.7871 0.0678 0.6916; neighbours 1 C at 1.09 Å
H ×2 at 0.6798 0.3932 0.3144; neighbours 1 C at 1.09 Å
H ×2 at 0.8189 0.0261 0.5250; neighbours 1 C at 1.09 Å
H ×2 at 0.6092 0.0004 0.6832; neighbours 1 C at 1.09 Å
H ×2 at 0.9329 0.4833 0.3077; neighbours 1 C at 1.09 Å
C ×2 at 0.6767 0.2618 0.3900; neighbours 3 H at 1.09 Å, 1 N at 1.49 Å
C ×2 at 0.6485 0.3234 0.6097; neighbours 3 H at 1.09 Å, 1 N at 1.49 Å
C ×2 at 0.9288 0.3535 0.3889; neighbours 3 H at 1.09 Å, 1 N at 1.49 Å
C ×2 at 0.7405 0.0728 0.6081; neighbours 3 H at 1.09 Å, 1 N at 1.49 Å
N ×2 at 0.7487 0.2529 0.4991; neighbours 4 C at 1.49 Å
O ×1 at 0.0000 0.0000 0.0000; neighbours 6 Mo at 2.30–2.33 Å
O ×2 at 0.9423 0.2215 0.7595; neighbours 2 Mo at 1.86–2.00 Å
O ×2 at 0.9247 0.2818 0.0005; neighbours 2 Mo at 1.82–2.05 Å
O ×2 at 0.2215 0.2977 0.7633; neighbours 2 Mo at 1.86–2.00 Å
O ×2 at 0.6974 0.9780 0.2373; neighbours 2 Mo at 1.87–1.99 Å
O ×2 at 0.7229 0.9309 0.9893; neighbours 2 Mo at 1.82–2.04 Å
O ×2 at 0.0251 0.9377 0.7595; neighbours 2 Mo at 1.86–2.00 Å
O ×2 at 0.2518 0.2510 0.4920; neighbours 1 Mo at 1.69 Å
O ×2 at 0.6212 0.2247 0.0023; neighbours 1 Mo at 1.68 Å
O ×2 at 0.2265 0.3766 0.0002; neighbours 1 Mo at 1.68 Å
O ×1 at 0.5000 0.5000 0.0000
Volume 324.9 Å³ per formula unit, formation energy -614 kcal/mol

### Mo2H9C2NO7
Space group C2/m (No. 12), 168 atoms in the conventional cell
Cell: a = 11.054 Å, b = 16.294 Å, c = 9.929 Å, β = 110.29 °
Mo ×8 at 0.3494 0.8591 0.3746; neighbours 6 O at 1.70–2.33 Å
Mo ×4 at 0.4036 0.0000 0.6116; neighbours 6 O at 1.69–2.38 Å
Mo ×4 at 0.2949 0.0000 0.1294; neighbours 6 O at 1.71–2.43 Å
H ×8 at 0.4850 0.4275 0.4103; neighbours 1 N at 1.03 Å
H ×8 at 0.5777 0.3546 0.5140; neighbours 1 N at 1.02 Å
H ×4 at 0.8747 0.0000 0.1930; neighbours 1 O at 0.97 Å
H ×4 at 0.0225 0.0000 0.2174; neighbours 1 O at 0.97 Å
H ×8 at 0.3828 0.7434 0.1257; neighbours 1 C at 1.09 Å
H ×8 at 0.5012 0.6652 0.1501; neighbours 1 C at 1.09 Å
H ×8 at 0.3613 0.6665 0.9902; neighbours 1 C at 1.09 Å
H ×8 at 0.4600 0.8482 0.8417; neighbours 1 C at 1.09 Å
H ×8 at 0.3566 0.8478 0.9453; neighbours 1 C at 1.09 Å
H ×8 at 0.3390 0.7711 0.8101; neighbours 1 C at 1.09 Å
C ×8 at 0.4308 0.7037 0.0719; neighbours 3 H at 1.09 Å, 1 N at 1.49 Å
C ×8 at 0.4063 0.8099 0.8908; neighbours 3 H at 1.09 Å, 1 N at 1.49 Å
N ×4 at 0.5000 0.7566 0.0000; neighbours 4 C at 1.49 Å
N ×4 at 0.5000 0.3915 0.5000; neighbours 4 H at 1.02 Å
O ×4 at 0.3818 0.0000 0.3903; neighbours 5 Mo at 2.13–2.43 Å
O ×8 at 0.4324 0.8845 0.5813; neighbours 3 Mo at 1.95–2.33 Å
O ×8 at 0.3342 0.8871 0.1831; neighbours 2 Mo at 1.91–1.92 Å
O ×8 at 0.1924 0.8659 0.3634; neighbours 1 Mo at 1.70 Å
O ×8 at 0.3780 0.7563 0.3717; neighbours 1 Mo at 1.71 Å
O ×4 at 0.2463 0.0000 0.5964; neighbours 1 Mo at 1.69 Å
O ×4 at 0.4910 0.0000 0.7966; neighbours 2 Mo at 1.75–2.22 Å
O ×4 at 0.1396 0.0000 0.1280; neighbours 1 Mo at 1.71 Å
O ×4 at 0.2795 0.0000 0.9522; neighbours 1 Mo at 1.71 Å
O ×4 at 0.9600 0.0000 0.2665; neighbours 2 H at 0.97 Å
Volume 209.7 Å³ per formula unit, formation energy -493 kcal/mol